Relaxed crystal structures (calculated, ±0.05 eV/atom)

Cs2HgAsI6
Space group Fm-3m (No. 225), 40 atoms in the conventional cell
Cell: a = 11.708 Å
Cs ×8; neighbours 12 I at 4.14 Å
Hg ×4; neighbours 6 I at 3.01 Å
As ×4; neighbours 6 I at 2.85 Å
I ×24; neighbours 1 As at 2.85 Å, 1 Hg at 3.01 Å, 4 Cs at 4.14 Å
Volume 401.2 Å³ per formula unit, formation energy -0.840 eV/atom

Cs3AsI6
Space group Fm-3m (No. 225), 40 atoms in the conventional cell
Cell: a = 12.579 Å
Cs ×8; neighbours 12 I at 4.46 Å
Cs ×4; neighbours 6 I at 3.47 Å
As ×4; neighbours 6 I at 2.82 Å
I ×24; neighbours 1 As at 2.82 Å, 5 Cs at 3.47–4.46 Å
Volume 497.6 Å³ per formula unit, formation energy -1.060 eV/atom

CsRb2AsI6
Space group Fm-3m (No. 225), 40 atoms in the conventional cell
Cell: a = 12.573 Å
Cs ×4; neighbours 6 I at 3.47 Å
Rb ×8; neighbours 12 I at 4.46 Å
As ×4; neighbours 6 I at 2.82 Å
I ×24; neighbours 1 As at 2.82 Å, 1 Cs at 3.47 Å, 4 Rb at 4.46 Å
Volume 496.9 Å³ per formula unit, formation energy -0.979 eV/atom

Cs13Nb2In6As10
Space group P-1 (No. 2), 31 atoms in the conventional cell
Cell: a = 9.474 Å, b = 9.530 Å, c = 13.815 Å, α = 84.16 °, β = 80.78 °, γ = 65.39 °
Cs ×2; neighbours 5 As at 3.52–3.95 Å, 4 In at 3.76–4.73 Å, 9 Cs at 3.91–5.89 Å, 1 Nb at 4.51 Å
Cs ×2; neighbours 5 As at 3.43–4.15 Å, 3 In at 3.68–4.00 Å, 10 Cs at 3.78–5.89 Å, 1 Nb at 4.56 Å
Cs ×2; neighbours 5 As at 3.76–4.19 Å, 4 In at 3.77–4.61 Å, 10 Cs at 3.92–5.95 Å
Cs ×2; neighbours 5 As at 3.63–3.99 Å, 1 Nb at 3.86 Å, 3 In at 3.90–4.24 Å, 10 Cs at 3.91–5.97 Å
Cs ×1; neighbours 6 As at 3.51–3.96 Å, 2 In at 3.65 Å, 2 Nb at 3.73 Å, 6 Cs at 3.78–5.48 Å
Cs ×2; neighbours 5 As at 3.53–4.11 Å, 12 Cs at 3.89–6.09 Å, 2 In at 4.04–4.26 Å, 1 Nb at 4.67 Å
Cs ×2; neighbours 5 As at 3.65–4.11 Å, 2 In at 3.78–4.16 Å, 1 Nb at 3.79 Å, 11 Cs at 3.83–5.97 Å
Nb ×2; neighbours 4 As at 2.38–2.56 Å, 3 In at 3.18–3.38 Å, 6 Cs at 3.73–4.67 Å
In ×2; neighbours 3 As at 2.84–2.93 Å, 1 Nb at 3.38 Å, 7 Cs at 3.75–4.73 Å
In ×2; neighbours 3 As at 2.72–2.78 Å, 2 In at 2.88–3.54 Å, 1 Nb at 3.18 Å, 6 Cs at 3.76–4.61 Å
In ×2; neighbours 3 As at 2.84–2.87 Å, 1 Nb at 3.37 Å, 1 In at 3.54 Å, 6 Cs at 3.65–4.26 Å
As ×2; neighbours 1 Nb at 2.56 Å, 2 In at 2.75–2.84 Å, 6 Cs at 3.51–4.12 Å
As ×2; neighbours 1 Nb at 2.53 Å, 2 In at 2.84 Å, 7 Cs at 3.70–4.15 Å
As ×2; neighbours 1 Nb at 2.54 Å, 2 In at 2.78–2.86 Å, 6 Cs at 3.73–3.95 Å
As ×2; neighbours 3 In at 2.72–2.93 Å, 7 Cs at 3.63–4.19 Å
As ×2; neighbours 1 Nb at 2.38 Å, 7 Cs at 3.43–3.99 Å
Volume 1118.5 Å³ per formula unit, formation energy -0.565 eV/atom

Cs12NbIn6As9
Space group P-1 (No. 2), 56 atoms in the conventional cell
Cell: a = 9.400 Å, b = 9.458 Å, c = 25.012 Å, α = 86.87 °, β = 87.12 °, γ = 63.79 °
Cs ×2; neighbours 5 As at 3.77–3.89 Å, 1 Nb at 3.84 Å, 10 Cs at 3.85–5.99 Å, 4 In at 3.87–4.73 Å
Cs ×2; neighbours 5 As at 3.60–4.39 Å, 4 In at 3.70–4.41 Å, 10 Cs at 3.85–5.94 Å
Cs ×2; neighbours 6 As at 3.47–4.23 Å, 11 Cs at 3.83–6.02 Å, 2 In at 3.86–4.06 Å, 2 Nb at 3.88–4.64 Å
Cs ×2; neighbours 5 As at 3.46–4.27 Å, 2 In at 3.70–3.74 Å, 10 Cs at 3.83–5.99 Å, 1 Nb at 4.44 Å
Cs ×2; neighbours 5 As at 3.64–4.24 Å, 4 In at 3.88–4.42 Å, 10 Cs at 3.88–5.94 Å
Cs ×2; neighbours 5 As at 3.55–4.17 Å, 11 Cs at 3.94–6.02 Å, 2 In at 4.24–4.31 Å, 1 Nb at 4.67 Å
Cs ×2; neighbours 5 As at 3.63–3.94 Å, 4 In at 3.72–4.46 Å, 11 Cs at 3.88–5.91 Å
Cs ×2; neighbours 4 As at 3.59–3.75 Å, 4 In at 3.68–4.21 Å, 10 Cs at 3.84–5.97 Å
Cs ×2; neighbours 4 In at 3.59–4.26 Å, 4 As at 3.60–3.87 Å, 10 Cs at 3.61–5.89 Å
Cs ×2; neighbours 3 In at 3.58–3.86 Å, 9 Cs at 3.61–5.91 Å, 6 As at 3.64–4.00 Å
Cs ×2; neighbours 5 As at 3.56–3.84 Å, 3 In at 3.63–4.06 Å, 10 Cs at 3.78–5.85 Å
Cs ×1; neighbours 6 As at 3.53–3.91 Å, 2 Nb at 3.69 Å, 2 In at 3.72 Å, 6 Cs at 3.87–5.53 Å
Cs ×1; neighbours 6 As at 3.51–3.82 Å, 6 Cs at 3.77–3.99 Å, 6 In at 4.34–4.73 Å
Nb ×2; neighbours 4 As at 2.38–2.54 Å, 3 In at 3.24–3.40 Å, 6 Cs at 3.69–4.67 Å
In ×2; neighbours 3 As at 2.80–2.89 Å, 1 Nb at 3.36 Å, 7 Cs at 3.74–4.49 Å
In ×2; neighbours 3 As at 2.77–2.80 Å, 1 In at 2.97 Å, 1 Nb at 3.24 Å, 6 Cs at 3.59–4.42 Å
In ×2; neighbours 4 As at 2.69–2.75 Å, 2 In at 3.26–3.52 Å, 6 Cs at 3.58–4.36 Å
In ×2; neighbours 3 As at 2.83–2.95 Å, 2 In at 3.52–3.54 Å, 8 Cs at 3.63–4.73 Å
In ×2; neighbours 3 As at 2.84–2.86 Å, 1 Nb at 3.40 Å, 6 Cs at 3.70–4.31 Å
In ×2; neighbours 3 As at 2.66–2.76 Å, 3 In at 2.97–3.54 Å, 7 Cs at 3.71–4.73 Å
As ×2; neighbours 3 In at 2.69–2.92 Å, 6 Cs at 3.51–3.92 Å
As ×2; neighbours 1 Nb at 2.38 Å, 7 Cs at 3.46–4.04 Å
As ×2; neighbours 1 Nb at 2.52 Å, 2 In at 2.80–2.83 Å, 6 Cs at 3.74–3.87 Å
As ×2; neighbours 1 Nb at 2.53 Å, 2 In at 2.80–2.84 Å, 6 Cs at 3.53–4.23 Å
As ×2; neighbours 3 In at 2.77–2.89 Å, 7 Cs at 3.62–4.24 Å
As ×2; neighbours 1 Nb at 2.54 Å, 2 In at 2.78–2.85 Å, 7 Cs at 3.67–4.27 Å
As ×2; neighbours 2 In at 2.70 Å, 8 Cs at 3.60–4.00 Å
As ×2; neighbours 2 In at 2.66–2.83 Å, 7 Cs at 3.60–3.79 Å
As ×2; neighbours 3 In at 2.75–2.95 Å, 7 Cs at 3.59–4.39 Å
Volume 995.6 Å³ per formula unit, formation energy -0.577 eV/atom

CsIr2As2
Space group I4/mmm (No. 139), 10 atoms in the conventional cell
Cell: a = 3.999 Å, c = 14.454 Å
Cs ×2; neighbours 8 As at 3.59 Å, 8 Cs at 4.00–5.65 Å, 8 Ir at 4.13 Å
As ×4; neighbours 4 Ir at 2.44 Å, 4 Cs at 3.59 Å
Ir ×4; neighbours 4 As at 2.44 Å, 4 Ir at 2.83 Å, 4 Cs at 4.13 Å
Volume 115.5 Å³ per formula unit, formation energy -0.462 eV/atom